Lowest-energy products of mixtures of solids, 0 K (calculated, from a machine-learned potential)

SbCl3 + Ho ⟶ Sb + HoCl3
Formation energies (eV): SbCl3 -4.05; Ho 0.00; Sb 0.00; HoCl3 -10.03.
ΔE = 1×(0.00) + 1×(-10.03) − 1×(-4.05) − 1×(0.00) = -5.98 ± 0.1 eV

HfS2 + In: no products of lower energy found

---

3 TlI + Y = 3 Tl + YI3   -62 ± 3 kcal/mol
WSe2 + USe3: no products of lower energy found
K2O + Sb2O5 = 2 KSbO3   -105 ± 4 kcal/mol
GeI2 + RbI = RbGeI3   -2 ± 0.8 kcal/mol
PdBr2 + YbBr3: no products of lower energy found
Au2O3 + 2 Al = 2 Au + Al2O3   -395 ± 3 kcal/mol

---

3 CoI2 + 2 Ac -> 3 Co + 2 AcI3   -10.57 ± 0.2 eV
TmCl3 + Ta: no products of lower energy found
Na2Te + Tb: no products of lower energy found

---

SiO2 + Ru: no products of lower energy found

BCl3 + YCl3: no products of lower energy found

CrTe3 + 6 Rb ⟶ Cr + 3 Rb2Te
Formation energies (kcal/mol): CrTe3 -21; Rb 0; Cr 0; Rb2Te -81.
ΔE = 1×(0) + 3×(-81) − 1×(-21) − 6×(0) = -222 ± 9 kcal/mol

Ho2Se3 + Na2Se ⟶ 2 NaHoSe2
Formation energies (kcal/mol): Ho2Se3 -248; Na2Se -88; NaHoSe2 -183.
ΔE = 2×(-183) − 1×(-248) − 1×(-88) = -30 ± 6 kcal/mol

---

6 HCl + 2 Gd ⟶ 3 H2 + 2 GdCl3
Formation energies (kJ/mol): HCl -119.6; Gd 0.0; H2 0.0; GdCl3 -1015.7.
ΔE = 3×(0.0) + 2×(-1015.7) − 6×(-119.6) − 2×(0.0) ≈ -1314 ± 70 kJ/mol

GeS2 + 2 Ba ⟶ Ge + 2 BaS
Formation energies (kJ/mol): GeS2 -127.6; Ba 0.0; Ge 0.0; BaS -473.4.
ΔE = 1×(0.0) + 2×(-473.4) − 1×(-127.6) − 2×(0.0) ≈ -819 ± 16 kJ/mol

3 PbO2 + 4 In ⟶ 3 Pb + 2 In2O3
Formation energies (kJ/mol): PbO2 -271.6; In 0.0; Pb 0.0; In2O3 -928.7.
ΔE = 3×(0.0) + 2×(-928.7) − 3×(-271.6) − 4×(0.0) ≈ -1043 ± 20 kJ/mol

US3 + PtS ⟶ PtS2 + US2
Formation energies (kJ/mol): US3 -549; PtS -79; PtS2 -107; US2 -530.
ΔE = 1×(-107) + 1×(-530) − 1×(-549) − 1×(-79) = -9 ± 13 kJ/mol

BeS + PtS: no products of lower energy found

HBr + NaBr: no products of lower energy found

---

Ga2O3 + Pr2O3 ⟶ 2 PrGaO3   -16 ± 4 kcal/mol
2 Cr2O3 + 3 K ⟶ Cr + 3 KCrO2   -48 ± 6 kcal/mol
GeI4 + HgI2: no products of lower energy found
Yb2S3 + Rh2S3: no products of lower energy found
Pm2O3 + Eu: no products of lower energy found
K2Se + Ag2Se ⟶ 2 KAgSe   -12 ± 4 kcal/mol
EuI2 + FeI2: no products of lower energy found
2 InI3 + 9 Pd ⟶ 3 PdI2 + 2 Pd3In   -52 ± 8 kcal/mol
Y2Se3 + Ir: no products of lower energy found
CsCl + EuCl2 ⟶ CsEuCl3   0 ± 0.8 kcal/mol